# Relaxed crystal structures (calculated, machine-learned potential, ±1.2 kcal/mol per atom)

### Nd2Ta3Se2O8
Space group Pnnm (No. 58), 60 atoms in the conventional cell
Cell: a = 9.855 Å, b = 11.711 Å, c = 7.577 Å
Nd ×4 at 0.7276 0.8517 0.0000; neighbours 7 O at 2.43–2.58 Å, 2 Se at 2.91–2.99 Å
Nd ×4 at 0.2090 0.6561 0.0000; neighbours 7 O at 2.47–2.53 Å, 2 Se at 3.00–3.05 Å
Ta ×8 at 0.8647 0.5845 0.2498; neighbours 6 O at 1.84–2.33 Å
Ta ×4 at 0.5000 0.5000 0.2147; neighbours 2 O at 1.98 Å, 4 Se at 2.54–2.73 Å
Se ×4 at 0.5185 0.6661 0.0000; neighbours 2 Ta at 2.54 Å, 2 Nd at 2.99–3.05 Å
Se ×4 at 0.0233 0.8591 0.0000; neighbours 2 Ta at 2.73 Å, 2 Nd at 2.91–3.00 Å
O ×4 at 0.8658 0.5504 0.0000; neighbours 2 Ta at 1.93 Å, 1 Nd at 2.53 Å
O ×8 at 0.7861 0.7266 0.2477; neighbours 1 Ta at 1.84 Å, 2 Nd at 2.45–2.47 Å
O ×4 at 0.6502 0.0491 0.0000; neighbours 2 Ta at 1.95 Å, 1 Nd at 2.43 Å
O ×8 at 0.8021 0.9752 0.2643; neighbours 2 Ta at 1.98–2.09 Å, 2 Nd at 2.53–2.58 Å
O ×8 at 0.5579 0.8962 0.2452; neighbours 2 Ta at 1.92–2.33 Å, 2 Nd at 2.51–2.55 Å
Volume 218.6 Å³ per formula unit, formation energy -1045 kcal/mol

### Ca2PbN2
Space group Pmmn (No. 59), 10 atoms in the conventional cell, origin choice 2
Cell: a = 3.537 Å, b = 13.821 Å, c = 3.556 Å
Ca ×4 at 0.2500 0.0826 0.7492; neighbours 5 N at 2.41–2.56 Å
Pb ×2 at 0.2500 0.7500 0.8376; neighbours 2 N at 2.22 Å
N ×4 at 0.2500 0.5919 0.7332; neighbours 1 Pb at 2.22 Å, 5 Ca at 2.41–2.56 Å
Volume 86.9 Å³ per formula unit, formation energy -48 kcal/mol

### K3InP2O8
Space group C2/c (No. 15), 112 atoms in the conventional cell
Cell: a = 15.636 Å, b = 11.204 Å, c = 9.668 Å, β = 91.42 °
K ×4 at 0.0000 0.3687 0.2500; neighbours 8 O at 2.68–3.51 Å
K ×8 at 0.7414 0.3710 0.1891; neighbours 8 O at 2.61–3.44 Å
K ×4 at 0.0000 0.8952 0.2500; neighbours 10 O at 2.69–3.49 Å
K ×8 at 0.9123 0.6040 0.3991; neighbours 7 O at 2.57–3.29 Å
In ×8 at 0.8748 0.1425 0.4219; neighbours 6 O at 2.08–2.24 Å
P ×8 at 0.8473 0.6430 0.0663; neighbours 4 O at 1.53–1.56 Å
P ×8 at 0.0949 0.8613 0.9257; neighbours 4 O at 1.50–1.55 Å
O ×8 at 0.8646 0.7700 0.1267; neighbours 1 P at 1.56 Å, 1 In at 2.22 Å, 3 K at 2.71–3.29 Å
O ×8 at 0.6039 0.4150 0.7806; neighbours 1 P at 1.54 Å, 1 In at 2.09 Å, 2 K at 2.69–3.35 Å
O ×8 at 0.9129 0.5524 0.1205; neighbours 1 P at 1.53 Å, 5 K at 2.75–3.44 Å
O ×8 at 0.7574 0.6010 0.1047; neighbours 1 P at 1.54 Å, 1 In at 2.13 Å, 1 K at 2.72 Å
O ×8 at 0.1604 0.7661 0.9570; neighbours 1 P at 1.50 Å, 4 K at 2.57–3.51 Å
O ×8 at 0.8537 0.6602 0.9069; neighbours 1 P at 1.56 Å, 1 In at 2.24 Å, 3 K at 2.73–3.10 Å
O ×8 at 0.0054 0.8034 0.9418; neighbours 1 P at 1.55 Å, 1 In at 2.13 Å, 3 K at 2.68–3.16 Å
O ×8 at 0.6016 0.4639 0.0313; neighbours 1 P at 1.54 Å, 1 In at 2.08 Å, 3 K at 2.78–3.49 Å
Volume 211.6 Å³ per formula unit, formation energy -805 kcal/mol